Crystal structures (computed, from a machine-learned potential, ±0.05 eV per atom)

CoN3
Space group Im-3 (No. 204), 32 atoms in the conventional cell
Cell: a = 6.219 Å
Co ×8 at 0.7500 0.7500 0.2500; neighbours 6 N at 1.93 Å
N ×24 at 0.5000 0.1233 0.6160; neighbours 2 N at 1.44–1.53 Å, 2 Co at 1.93 Å
Volume 30.1 Å³ per formula unit, formation energy 2.81 eV per formula unit

Na3CoN2
Space group C2/c (No. 15), 48 atoms in the conventional cell
Cell: a = 11.086 Å, b = 11.089 Å, c = 8.436 Å, β = 131.01 °
Na ×8 at 0.0824 0.5988 0.4633; neighbours 4 N at 2.46–2.58 Å
Na ×8 at 0.2028 0.1388 0.2462; neighbours 3 N at 2.40–2.56 Å
Na ×4 at 0.0000 0.9134 0.2500; neighbours 2 N at 2.48 Å
Na ×4 at 0.0000 0.3194 0.2500; neighbours 4 N at 2.49–2.59 Å
Co ×8 at 0.8266 0.1154 0.9157; neighbours 2 N at 1.66 Å
N ×8 at 0.6803 0.0159 0.8143; neighbours 1 Co at 1.66 Å, 5 Na at 2.40–2.58 Å
N ×8 at 0.9417 0.2183 0.9296; neighbours 1 Co at 1.66 Å, 5 Na at 2.46–2.59 Å
Volume 97.8 Å³ per formula unit, formation energy 0.46 eV per formula unit